# Mixtures of solids and their lowest-energy products at 0 K (computed, from a machine-learned potential)

CeI3 + Cr: no products of lower energy found
2 RuCl3 + 3 Hg2Cl2 ⟶ 2 Ru + 6 HgCl2   -0.79 ± 0.4 eV
NaI + Ac: no products of lower energy found
7 Gd2Te3 + 5 CrTe3 ⟶ Cr5Te8 + 14 GdTe2   -1.33 ± 1.2 eV

CeI3 + Pd: no products of lower energy found
WBr6 + 2 Tb -> W + 2 TbBr3   -303 ± 4 kcal/mol

CeI3 + CoI2: no products of lower energy found
PdCl2 + Be -> Pd + BeCl2   -3.32 ± 0.08 eV
WBr4 + CeBr3: no products of lower energy found
CuCl2 + Cd -> Cu + CdCl2   -1.82 ± 0.08 eV
3 MoO2 + 4 Dy -> 3 Mo + 2 Dy2O3   -20.51 ± 0.3 eV
NiF2 + TaF5: no products of lower energy found